# Relaxed crystal structures (computed, ±1.2 kcal/mol per atom)

### LiFe7O7F
Space group Amm2 (No. 38), 32 atoms in the conventional cell
Cell: a = 17.494 Å, b = 3.551 Å, c = 5.930 Å
Li ×2 at 0.0000 0.5000 0.1703; neighbours 3 F at 1.98–2.03 Å, 2 O at 2.11 Å
Fe ×2 at 0.5000 0.5000 0.1587; neighbours 5 O at 1.94–2.21 Å
Fe ×4 at 0.2477 0.5000 0.1594; neighbours 5 O at 1.94–2.23 Å
Fe ×4 at 0.3744 0.5000 0.8259; neighbours 5 O at 1.97–2.20 Å
Fe ×4 at 0.8749 0.5000 0.8260; neighbours 4 O at 1.97–2.17 Å, 1 F at 2.19 Å
O ×4 at 0.1207 0.5000 0.1819; neighbours 4 Fe at 1.97–2.23 Å, 1 Li at 2.11 Å
O ×4 at 0.3740 0.5000 0.1815; neighbours 5 Fe at 1.97–2.21 Å
O ×2 at 0.5000 0.5000 0.8316; neighbours 5 Fe at 1.94–2.20 Å
O ×4 at 0.2490 0.5000 0.8322; neighbours 5 Fe at 1.94–2.19 Å
F ×2 at 0.0000 0.5000 0.8362; neighbours 3 Li at 1.98–2.03 Å, 2 Fe at 2.19 Å
Volume 184.2 Å³ per formula unit, formation energy -567 kcal/mol

### CoRe2O8
Space group P-1 (No. 2), 22 atoms in the conventional cell
Cell: a = 5.758 Å, b = 6.023 Å, c = 9.846 Å, α = 90.59 °, β = 90.02 °, γ = 90.03 °
Co ×1 at 0.5000 0.0000 0.5000; neighbours 6 O at 2.04 Å
Co ×1 at 0.0000 0.0000 0.0000; neighbours 6 O at 2.04 Å
Re ×2 at 0.4985 0.2857 0.8280; neighbours 4 O at 1.71–1.73 Å
Re ×2 at 0.9998 0.2858 0.3280; neighbours 4 O at 1.71–1.73 Å
O ×2 at 0.5036 0.5682 0.8482; neighbours 1 Re at 1.71 Å
O ×2 at 0.0017 0.5684 0.3481; neighbours 1 Re at 1.71 Å
O ×2 at 0.7426 0.1702 0.9018; neighbours 1 Re at 1.73 Å, 1 Co at 2.05 Å
O ×2 at 0.2463 0.1732 0.4008; neighbours 1 Re at 1.73 Å, 1 Co at 2.05 Å
O ×2 at 0.2490 0.1789 0.9008; neighbours 1 Re at 1.73 Å, 1 Co at 2.05 Å
O ×2 at 0.7528 0.1763 0.4020; neighbours 1 Re at 1.73 Å, 1 Co at 2.05 Å
O ×2 at 0.5019 0.7737 0.3447; neighbours 1 Re at 1.73 Å, 1 Co at 2.04 Å
O ×2 at 0.0027 0.7735 0.8447; neighbours 1 Re at 1.73 Å, 1 Co at 2.04 Å
Volume 170.7 Å³ per formula unit, formation energy -392 kcal/mol

### ErZn3P3
Space group P6_3/mmc (No. 194), 14 atoms in the conventional cell
Cell: a = 3.971 Å, c = 19.687 Å
Er ×2 at 0.0000 0.0000 0.5000; neighbours 6 P at 2.81 Å, 6 Zn at 3.41 Å, 6 Er at 3.97 Å
Zn ×2 at 0.6667 0.3333 0.2500; neighbours 3 P at 2.29 Å
Zn ×4 at 0.6667 0.3333 0.6282; neighbours 4 P at 2.40–2.47 Å, 3 Er at 3.41 Å
P ×4 at 0.6667 0.3333 0.0822; neighbours 3 Zn at 2.47 Å, 3 Er at 2.81 Å
P ×2 at 0.6667 0.3333 0.7500; neighbours 5 Zn at 2.29–2.40 Å
Volume 134.4 Å³ per formula unit, formation energy -117 kcal/mol

### Cu3Se2Cl2O6
Space group P-1 (No. 2), 26 atoms in the conventional cell
Cell: a = 6.111 Å, b = 7.717 Å, c = 8.500 Å, α = 92.76 °, β = 95.51 °, γ = 92.67 °
Cu ×2 at 0.6084 0.8227 0.9258; neighbours 4 O at 1.92–2.38 Å, 1 Cl at 2.22 Å
Cu ×2 at 0.9023 0.5991 0.1290; neighbours 5 O at 1.92–2.39 Å, 1 Cl at 2.75 Å
Cu ×2 at 0.6960 0.4029 0.4360; neighbours 3 O at 1.97–1.99 Å, 2 Cl at 2.27–2.68 Å
Se ×2 at 0.1011 0.8247 0.8277; neighbours 3 O at 1.69–1.73 Å
Se ×2 at 0.3874 0.6987 0.2247; neighbours 3 O at 1.69–1.71 Å
Cl ×2 at 0.9817 0.2735 0.5654; neighbours 2 Cu at 2.27–2.75 Å
Cl ×2 at 0.5795 0.8676 0.6691; neighbours 2 Cu at 2.22–2.68 Å
O ×2 at 0.3173 0.8903 0.9599; neighbours 1 Se at 1.69 Å, 2 Cu at 1.92–2.38 Å
O ×2 at 0.5280 0.4260 0.6222; neighbours 1 Se at 1.71 Å, 2 Cu at 1.97–1.99 Å
O ×2 at 0.2068 0.5550 0.1184; neighbours 1 Se at 1.69 Å, 2 Cu at 1.92–2.39 Å
O ×2 at 0.8251 0.3798 0.2309; neighbours 1 Se at 1.73 Å, 2 Cu at 1.99 Å
O ×2 at 0.0797 0.2166 0.0358; neighbours 1 Se at 1.71 Å, 2 Cu at 1.94–2.05 Å
O ×2 at 0.6111 0.6866 0.1183; neighbours 1 Se at 1.71 Å, 2 Cu at 1.93–1.99 Å
Volume 199.0 Å³ per formula unit, formation energy -262 kcal/mol

### NaBaSrMnO6
Space group P1 (No. 1), 10 atoms in the conventional cell
Cell: a = 5.632 Å, b = 5.654 Å, c = 5.725 Å, α = 119.06 °, β = 91.15 °, γ = 118.85 °
Ba ×1 at 0.7435 0.4927 0.2410; neighbours 12 O at 2.71–3.08 Å
Na ×1 at 0.4944 0.9947 0.4941; neighbours 6 O at 2.21–2.30 Å
Sr ×1 at 0.2433 0.4991 0.7387; neighbours 12 O at 2.54–3.24 Å
Mn ×1 at 0.9669 0.9716 0.9618; neighbours 6 O at 1.69–1.99 Å
O ×1 at 0.7832 0.5450 0.7697; neighbours 1 Mn at 1.75 Å, 1 Na at 2.25 Å, 2 Sr at 2.73–2.92 Å, 2 Ba at 2.86–2.89 Å
O ×1 at 0.2367 0.4398 0.2643; neighbours 1 Mn at 1.97 Å, 1 Na at 2.28 Å, 2 Sr at 2.57–3.18 Å, 2 Ba at 2.74–2.94 Å
O ×1 at 0.7286 0.9497 0.1688; neighbours 1 Mn at 1.81 Å, 1 Na at 2.29 Å, 2 Sr at 2.63–3.13 Å, 2 Ba at 2.85 Å
O ×1 at 0.2449 0.9804 0.8054; neighbours 1 Mn at 1.81 Å, 1 Na at 2.30 Å, 2 Sr at 2.55–3.14 Å, 2 Ba at 2.71–3.08 Å
O ×1 at 0.8328 0.0642 0.7765; neighbours 1 Mn at 1.69 Å, 1 Na at 2.22 Å, 2 Sr at 2.55–3.22 Å, 2 Ba at 2.86–2.97 Å
O ×1 at 0.2256 0.0627 0.2796; neighbours 1 Mn at 1.99 Å, 1 Na at 2.21 Å, 2 Sr at 2.54–3.24 Å, 2 Ba at 2.86–2.94 Å
Volume 131.7 Å³ per formula unit, formation energy -462 kcal/mol

### NiAu3
Space group Pm-3m (No. 221), 4 atoms in the conventional cell
Cell: a = 3.942 Å
Ni ×1 at 0.5000 0.5000 0.5000; neighbours 12 Au at 2.79 Å
Au ×3 at 0.0000 0.5000 0.0000; neighbours 4 Ni at 2.79 Å, 8 Au at 2.79 Å
Volume 61.3 Å³ per formula unit, formation energy 4 kcal/mol